Crystal structures (calculated, ±0.03 eV/atom)

MnO3
Space group Imma (No. 74), 16 atoms in the conventional cell
Cell: a = 5.414 Å, b = 6.007 Å, c = 4.615 Å
Mn ×4 at 0.5000 0.0000 0.5000
O ×4 at 0.5000 0.7500 0.2910
O ×8 at 0.7500 0.1299 0.2500
Volume 37.5 Å³ per formula unit, formation energy -1.038 eV/atom

Mn2O3
Space group Pbca (No. 61), 80 atoms in the conventional cell
Cell: a = 9.349 Å, b = 9.398 Å, c = 9.431 Å
Mn ×4 at 0.0000 0.5000 0.5000
Mn ×4 at 0.5000 0.0000 0.0000
Mn ×8 at 0.0076 0.7578 0.7854
Mn ×8 at 0.7553 0.7869 0.4983
Mn ×8 at 0.7167 0.5108 0.7464
O ×8 at 0.6484 0.9240 0.6243
O ×8 at 0.5925 0.6391 0.8510
O ×8 at 0.8770 0.8570 0.9170
O ×8 at 0.8603 0.5846 0.8721
O ×8 at 0.9199 0.8786 0.6464
O ×8 at 0.6380 0.6542 0.5873
Volume 51.8 Å³ per formula unit, formation energy -2.044 eV/atom

MnO2
Space group Pnma (No. 62), 12 atoms in the conventional cell
Cell: a = 9.002 Å, b = 2.851 Å, c = 4.609 Å
Mn ×4 at 0.1349 0.7500 0.9411
O ×4 at 0.2637 0.7500 0.6163
O ×4 at 0.4789 0.7500 0.2817
Volume 29.6 Å³ per formula unit, formation energy -1.822 eV/atom

Mn20O43
Space group P-1 (No. 2), 63 atoms in the conventional cell
Cell: a = 8.109 Å, b = 9.911 Å, c = 9.911 Å, α = 88.13 °, β = 67.76 °, γ = 67.73 °
Mn ×2 at 0.1811 0.6871 0.2043
Mn ×2 at 0.1808 0.8879 0.4033
Mn ×2 at 0.1815 0.0888 0.6020
Mn ×2 at 0.1816 0.2894 0.8018
Mn ×2 at 0.1806 0.4888 0.0031
Mn ×2 at 0.5153 0.5357 0.3552
Mn ×2 at 0.5142 0.7362 0.5557
Mn ×2 at 0.5169 0.9356 0.7546
Mn ×2 at 0.5131 0.1367 0.9549
Mn ×2 at 0.5137 0.3366 0.1550
O ×2 at 0.9518 0.4362 0.7940
O ×2 at 0.9522 0.2348 0.5926
O ×2 at 0.9519 0.0341 0.3941
O ×2 at 0.9512 0.8315 0.1978
O ×2 at 0.9513 0.6349 0.9951
O ×2 at 0.3656 0.8661 0.9149
O ×2 at 0.3594 0.6684 0.7167
O ×2 at 0.3596 0.4683 0.5160
O ×2 at 0.3584 0.2688 0.3164
O ×2 at 0.3585 0.0677 0.1158
O ×2 at 0.3777 0.3343 0.0389
O ×2 at 0.3785 0.1334 0.8383
O ×2 at 0.3787 0.9339 0.6397
O ×2 at 0.3786 0.7334 0.4396
O ×2 at 0.3788 0.5336 0.2395
O ×2 at 0.7061 0.3770 0.9983
O ×2 at 0.7058 0.1782 0.7990
O ×2 at 0.7058 0.9779 0.5994
O ×2 at 0.7048 0.7772 0.4002
O ×2 at 0.7057 0.5768 0.1992
O ×2 at 0.0001 0.9577 0.9577
O ×1 at 0.0000 0.5000 0.5000
Volume 676.5 Å³ per formula unit, formation energy -1.682 eV/atom